Relaxed crystal structures (computed, ±1.2 kcal/mol per atom)

### K2CuP2O7
Space group Pnma (No. 62), 48 atoms in the conventional cell
Cell: a = 14.135 Å, b = 5.262 Å, c = 9.407 Å
K ×4 at 0.7938 0.7500 0.3670; neighbours 9 O at 2.56–3.06 Å
K ×4 at 0.5894 0.7500 0.6292; neighbours 9 O at 2.82–3.03 Å
Cu ×4 at 0.6701 0.2500 0.2416; neighbours 5 O at 1.94–2.40 Å
P ×4 at 0.4477 0.2500 0.7301; neighbours 4 O at 1.48–1.63 Å
P ×4 at 0.6921 0.7500 0.0575; neighbours 4 O at 1.50–1.61 Å
O ×4 at 0.1957 0.7500 0.6018; neighbours 1 P at 1.50 Å, 1 Cu at 2.40 Å, 3 K at 2.65–2.94 Å
O ×4 at 0.5527 0.2500 0.7235; neighbours 1 P at 1.48 Å, 3 K at 2.56–2.82 Å
O ×8 at 0.0972 0.5126 0.1640; neighbours 1 P at 1.53 Å, 1 Cu at 1.94 Å, 3 K at 3.00–3.06 Å
O ×4 at 0.4179 0.2500 0.8970; neighbours 2 P at 1.61 Å
O ×8 at 0.7338 0.9913 0.1231; neighbours 1 P at 1.53 Å, 1 Cu at 1.98 Å, 3 K at 2.76–2.85 Å
Volume 174.9 Å³ per formula unit, formation energy -642 kcal/mol

---

### Y3Ni7B2
Space group P6_3/mmc (No. 194), 24 atoms in the conventional cell
Cell: a = 5.069 Å, c = 14.324 Å
Y ×4 at 0.3333 0.6667 0.9674; neighbours 12 Ni at 2.96–3.03 Å, 4 Y at 3.07–3.11 Å
Y ×2 at 0.3333 0.6667 0.7500; neighbours 12 Ni at 2.92 Å, 6 B at 2.93 Å, 2 Y at 3.11 Å
Ni ×12 at 0.1655 0.8345 0.3509; neighbours 2 B at 2.05 Å, 6 Ni at 2.52–2.89 Å, 5 Y at 2.92–3.03 Å
Ni ×2 at 0.0000 0.0000 0.5000; neighbours 6 Ni at 2.58 Å, 6 Y at 2.96 Å
B ×2 at 0.3333 0.6667 0.2500; neighbours 6 Ni at 2.06 Å, 3 Y at 2.93 Å
B ×2 at 0.0000 0.0000 0.2500; neighbours 6 Ni at 2.05 Å, 3 Y at 2.93 Å
Volume 159.3 Å³ per formula unit, formation energy -133 kcal/mol

---

### Na3GaSi3Ge3S3O24
Space group P1 (No. 1), 111 atoms in the conventional cell
Cell: a = 8.340 Å, b = 8.468 Å, c = 21.645 Å, α = 87.41 °, β = 89.23 °, γ = 60.88 °
Na: neighbours 6 to 8 O at 2.20–3.00 Å
Ga: neighbours 5 to 6 O at 1.80–2.08 Å
Si: neighbours 4 O at 1.58–1.66 Å
Ge: neighbours 5 to 6 O at 1.72–2.17 Å
S: neighbours 4 O at 1.42–1.52 Å
O: neighbours 0 to 1 S at 1.42–1.52 Å, 0 to 1 Ga at 1.80–2.08 Å, 0 to 1 Si at 1.58–1.66 Å, 0 to 3 Na at 2.20–3.00 Å, 0 to 1 Ge at 1.72–2.17 Å
Volume 444.7 Å³ per formula unit, formation energy -1817 kcal/mol

---

Relaxed crystal structures (±0.05 eV/atom)

PNF2
Space group P2_1/c (No. 14), 80 atoms in the conventional cell
Cell: a = 4.900 Å, b = 15.155 Å, c = 15.519 Å, β = 97.68 °
P ×4 at 0.8122 0.3337 0.5140; neighbours 2 F at 1.53 Å, 2 N at 1.54–1.55 Å
P ×4 at 0.0035 0.6464 0.9688; neighbours 2 F at 1.53 Å, 2 N at 1.54 Å
P ×4 at 0.3368 0.6095 0.1323; neighbours 2 F at 1.53 Å, 2 N at 1.54 Å
P ×4 at 0.2918 0.5848 0.6544; neighbours 2 F at 1.52 Å, 2 N at 1.55 Å
P ×4 at 0.4088 0.2634 0.2797; neighbours 2 F at 1.53 Å, 2 N at 1.55 Å
N ×4 at 0.4793 0.7011 0.1444; neighbours 2 P at 1.55 Å
N ×4 at 0.8775 0.1278 0.9264; neighbours 2 P at 1.55 Å
N ×4 at 0.9318 0.2441 0.5461; neighbours 2 P at 1.54 Å
N ×4 at 0.4905 0.1381 0.7845; neighbours 2 P at 1.55 Å
N ×4 at 0.8665 0.4071 0.9510; neighbours 2 P at 1.54 Å
F ×4 at 0.4996 0.6640 0.4822; neighbours 1 P at 1.54 Å
F ×4 at 0.4468 0.0362 0.3604; neighbours 1 P at 1.53 Å
F ×4 at 0.3100 0.1354 0.5379; neighbours 1 P at 1.53 Å
F ×4 at 0.5645 0.0003 0.8704; neighbours 1 P at 1.53 Å
F ×4 at 0.0859 0.5451 0.7087; neighbours 1 P at 1.52 Å
F ×4 at 0.9069 0.0997 0.0861; neighbours 1 P at 1.53 Å
F ×4 at 0.0523 0.5958 0.8871; neighbours 1 P at 1.53 Å
F ×4 at 0.8056 0.4134 0.7886; neighbours 1 P at 1.53 Å
F ×4 at 0.5350 0.7257 0.3080; neighbours 1 P at 1.53 Å
F ×4 at 0.0931 0.2409 0.7659; neighbours 1 P at 1.53 Å
Volume 57.1 Å³ per formula unit, formation energy -1.881 eV/atom

---

NiGa2O4
Space group R3m (No. 160), 42 atoms in the conventional cell
Cell: a = 5.839 Å, c = 14.369 Å
Ga ×9 at 0.6612 0.8306 0.4575; neighbours 6 O at 1.94–2.04 Å
Ga ×3 at 0.6667 0.3333 0.5793; neighbours 4 O at 1.88–1.93 Å
Ni ×3 at 0.6667 0.3333 0.3349; neighbours 4 O at 1.93–1.97 Å
Ni ×3 at 0.0000 0.0000 0.6271; neighbours 6 O at 2.03–2.06 Å
O ×9 at 0.8421 0.1579 0.5361; neighbours 3 Ga at 1.88–2.01 Å, 1 Ni at 2.06 Å
O ×3 at 0.0000 0.0000 0.3801; neighbours 4 Ga at 1.93–2.04 Å
O ×9 at 0.0230 0.5115 0.3833; neighbours 2 Ni at 1.93–2.03 Å, 2 Ga at 1.94 Å
O ×3 at 0.3333 0.6667 0.5312; neighbours 3 Ga at 1.97 Å, 1 Ni at 1.97 Å
Volume 70.7 Å³ per formula unit, formation energy -1.971 eV/atom

---

SmH8N3O15
Space group P-1 (No. 2), 54 atoms in the conventional cell
Cell: a = 6.793 Å, b = 8.815 Å, c = 10.551 Å, α = 87.20 °, β = 79.98 °, γ = 68.43 °
Sm ×2 at 0.2102 0.7739 0.7333; neighbours 9 O at 2.37–2.52 Å
H ×2 at 0.6418 0.0886 0.5175; neighbours 1 O at 0.99 Å
H ×2 at 0.7019 0.9533 0.4104; neighbours 1 O at 0.98 Å
H ×2 at 0.4145 0.0153 0.7701; neighbours 1 O at 0.99 Å
H ×2 at 0.4041 0.9323 0.9057; neighbours 1 O at 0.97 Å
H ×2 at 0.6394 0.5229 0.5993; neighbours 1 O at 0.97 Å
H ×2 at 0.6858 0.6635 0.6581; neighbours 1 O at 0.97 Å
H ×2 at 0.7344 0.4221 0.0160; neighbours 1 O at 0.97 Å
H ×2 at 0.6732 0.2744 0.9909; neighbours 1 O at 0.97 Å
N ×2 at 0.2270 0.3587 0.7700; neighbours 3 O at 1.19–1.37 Å
N ×2 at 0.0341 0.6824 0.5270; neighbours 3 O at 1.21–1.28 Å
N ×2 at 0.8058 0.0127 0.8603; neighbours 3 O at 1.24–1.26 Å
O ×2 at 0.4070 0.3020 0.6782; neighbours 1 N at 1.37 Å, 1 O at 1.40 Å
O ×2 at 0.1694 0.5068 0.7915; neighbours 1 N at 1.24 Å, 1 Sm at 2.51 Å
O ×2 at 0.1433 0.2692 0.8211; neighbours 1 N at 1.19 Å
O ×2 at 0.9135 0.7558 0.6288; neighbours 1 N at 1.27 Å, 1 Sm at 2.52 Å
O ×2 at 0.2354 0.6423 0.5243; neighbours 1 N at 1.28 Å, 1 Sm at 2.49 Å
O ×2 at 0.9634 0.6507 0.4385; neighbours 1 N at 1.21 Å
O ×2 at 0.9144 0.0514 0.7655; neighbours 1 N at 1.25 Å, 1 Sm at 2.52 Å
O ×2 at 0.8772 0.8681 0.8996; neighbours 1 N at 1.26 Å, 1 Sm at 2.50 Å
O ×2 at 0.6333 0.1123 0.9159; neighbours 1 N at 1.24 Å
O ×2 at 0.2691 0.9512 0.5677; neighbours 2 H at 0.98 Å, 1 Sm at 2.37 Å
O ×2 at 0.3930 0.9206 0.8166; neighbours 2 H at 0.97–0.99 Å, 1 Sm at 2.38 Å
O ×2 at 0.5790 0.6143 0.6602; neighbours 2 H at 0.97 Å, 1 Sm at 2.39 Å
O ×2 at 0.3128 0.6614 0.9413; neighbours 2 H at 0.97 Å, 1 Sm at 2.47 Å
O ×2 at 0.4633 0.1351 0.6533; neighbours 1 O at 1.40 Å
O ×2 at 0.7562 0.5945 0.8985
Volume 289.3 Å³ per formula unit, formation energy -0.837 eV/atom

---

CeCo5
Space group P6/mmm (No. 191), 6 atoms in the conventional cell
Cell: a = 4.906 Å, c = 4.005 Å
Ce ×1 at 0.0000 0.0000 0.0000; neighbours 18 Co at 2.83–3.17 Å, 8 Ce at 4.00–4.91 Å
Co ×3 at 0.0000 0.5000 0.5000; neighbours 8 Co at 2.45 Å, 4 Ce at 3.17 Å
Co ×2 at 0.3333 0.6667 0.0000; neighbours 9 Co at 2.45–2.83 Å, 3 Ce at 2.83 Å
Volume 83.5 Å³ per formula unit, formation energy -0.103 eV/atom

---

TiFe
Space group Cmmm (No. 65), 4 atoms in the conventional cell
Cell: a = 3.190 Å, b = 4.397 Å, c = 3.894 Å
Ti ×2 at 0.0000 0.5000 0.0000; neighbours 8 Fe at 2.52–2.94 Å, 8 Ti at 2.72–3.89 Å
Fe ×2 at 0.0000 0.0000 0.5000; neighbours 8 Ti at 2.52–2.94 Å, 6 Fe at 2.72–3.19 Å
Volume 27.3 Å³ per formula unit, formation energy -0.044 eV/atom

---

Na4Cd3H2C4O14
Space group P2_1/c (No. 14), 54 atoms in the conventional cell
Cell: a = 9.294 Å, b = 3.399 Å, c = 19.041 Å, β = 99.25 °
Na ×4 at 0.9590 0.4548 0.1730; neighbours 7 O at 2.29–2.72 Å
Na ×4 at 0.8551 0.2480 0.4499; neighbours 6 O at 2.31–2.54 Å
Cd ×2 at 0.5000 0.5000 0.0000; neighbours 6 O at 2.19–2.36 Å
Cd ×4 at 0.5825 0.0487 0.1806; neighbours 6 O at 2.22–2.42 Å
H ×4 at 0.3843 0.4717 0.1200; neighbours 1 O at 0.98 Å
C ×4 at 0.7861 0.8939 0.0667; neighbours 3 O at 1.27–1.30 Å
C ×4 at 0.7682 0.5822 0.3044; neighbours 3 O at 1.26–1.33 Å
O ×4 at 0.8759 0.4437 0.2801; neighbours 1 C at 1.26 Å, 3 Na at 2.29–2.39 Å
O ×4 at 0.6752 0.9942 0.0192; neighbours 1 C at 1.30 Å, 2 Cd at 2.33–2.36 Å, 1 Na at 2.45 Å
O ×4 at 0.6364 0.5553 0.2655; neighbours 1 C at 1.33 Å, 3 Cd at 2.33–2.42 Å
O ×4 at 0.4832 0.5419 0.1132; neighbours 1 H at 0.98 Å, 3 Cd at 2.19–2.26 Å
O ×4 at 0.7866 0.9605 0.1330; neighbours 1 C at 1.28 Å, 1 Cd at 2.25 Å, 2 Na at 2.36–2.39 Å
O ×4 at 0.8954 0.7300 0.0461; neighbours 1 C at 1.27 Å, 4 Na at 2.31–2.57 Å
O ×4 at 0.7812 0.7490 0.3651; neighbours 1 C at 1.28 Å, 3 Na at 2.37–2.72 Å
Volume 296.9 Å³ per formula unit, formation energy -1.701 eV/atom

---

NaMg3AlMo5O20
Space group P-1 (No. 2), 60 atoms in the conventional cell
Cell: a = 6.830 Å, b = 6.901 Å, c = 17.555 Å, α = 87.89 °, β = 87.82 °, γ = 78.74 °
Na ×2 at 0.8921 0.6629 0.6893; neighbours 5 O at 2.25–2.64 Å
Mg ×2 at 0.8171 0.1714 0.5070; neighbours 6 O at 2.01–2.08 Å
Mg ×2 at 0.2218 0.5718 0.8739; neighbours 6 O at 2.02–2.15 Å
Mg ×2 at 0.8329 0.9126 0.8860; neighbours 6 O at 2.02–2.10 Å
Al ×2 at 0.2527 0.3021 0.7359; neighbours 6 O at 1.86–1.98 Å
Mo ×2 at 0.2723 0.0602 0.9031; neighbours 4 O at 1.73–1.83 Å
Mo ×2 at 0.7865 0.1737 0.7176; neighbours 4 O at 1.73–1.81 Å
Mo ×2 at 0.2727 0.3064 0.5307; neighbours 4 O at 1.73–1.79 Å
Mo ×2 at 0.7512 0.4518 0.9125; neighbours 4 O at 1.74–1.80 Å
Mo ×2 at 0.3189 0.7803 0.6924; neighbours 4 O at 1.71–1.84 Å
O ×2 at 0.1457 0.8711 0.8786; neighbours 1 Mo at 1.77 Å, 2 Mg at 2.03–2.10 Å
O ×2 at 0.5183 0.2077 0.5064; neighbours 1 Mo at 1.73 Å, 1 Mg at 2.01 Å
O ×2 at 0.2522 0.3449 0.6308; neighbours 1 Mo at 1.78 Å, 1 Al at 1.86 Å
O ×2 at 0.1766 0.8004 0.6112; neighbours 1 Mo at 1.74 Å, 1 Mg at 2.08 Å, 1 Na at 2.64 Å
O ×2 at 0.8059 0.1206 0.6220; neighbours 1 Mo at 1.73 Å, 1 Mg at 2.04 Å
O ×2 at 0.5215 0.5418 0.8719; neighbours 1 Mo at 1.74 Å, 1 Mg at 2.02 Å
O ×2 at 0.7403 0.4626 0.0115; neighbours 1 Mo at 1.74 Å, 1 Mg at 2.04 Å
O ×2 at 0.1245 0.1336 0.5049; neighbours 1 Mo at 1.79 Å, 2 Mg at 2.06–2.08 Å
O ×2 at 0.2009 0.5311 0.4805; neighbours 1 Mo at 1.75 Å, 1 Mg at 2.05 Å
O ×2 at 0.5347 0.2838 0.7377; neighbours 1 Mo at 1.77 Å, 1 Al at 1.91 Å
O ×2 at 0.9639 0.3314 0.7325; neighbours 1 Mo at 1.81 Å, 1 Al at 1.95 Å, 1 Na at 2.35 Å
O ×2 at 0.2268 0.5893 0.7516; neighbours 1 Mo at 1.84 Å, 1 Al at 1.98 Å, 1 Mg at 2.15 Å, 1 Na at 2.52 Å
O ×2 at 0.2886 0.0200 0.7320; neighbours 1 Mo at 1.79 Å, 1 Al at 1.92 Å
O ×2 at 0.2354 0.2852 0.8426; neighbours 1 Mo at 1.83 Å, 1 Al at 1.87 Å, 1 Mg at 2.06 Å
O ×2 at 0.1980 0.1220 0.9957; neighbours 1 Mo at 1.73 Å, 1 Mg at 2.09 Å
O ×2 at 0.8434 0.9427 0.7664; neighbours 1 Mo at 1.76 Å, 1 Mg at 2.10 Å, 1 Na at 2.36 Å
O ×2 at 0.5252 0.9617 0.8973; neighbours 1 Mo at 1.73 Å, 1 Mg at 2.07 Å
O ×2 at 0.9147 0.6111 0.8770; neighbours 1 Mo at 1.80 Å, 2 Mg at 2.06 Å
O ×2 at 0.8377 0.2041 0.8866; neighbours 1 Mo at 1.77 Å, 1 Mg at 2.02 Å
O ×2 at 0.5650 0.7023 0.6661; neighbours 1 Mo at 1.71 Å, 1 Na at 2.25 Å
Volume 405.3 Å³ per formula unit, formation energy -2.401 eV/atom

---

PrMo6O12
Space group I4/m (No. 87), 76 atoms in the conventional cell
Cell: a = 9.865 Å, c = 8.578 Å
Pr ×4 at 0.0000 0.0000 0.7949; neighbours 12 O at 2.37–3.30 Å
Mo ×16 at 0.3368 0.8144 0.6630; neighbours 6 O at 2.00–2.10 Å, 4 Mo at 2.55–2.89 Å
Mo ×8 at 0.8359 0.3152 0.5000; neighbours 6 O at 2.01–2.11 Å, 4 Mo at 2.55–2.89 Å
O ×16 at 0.9575 0.6697 0.1674; neighbours 3 Mo at 2.01–2.04 Å, 1 Pr at 3.30 Å
O ×16 at 0.1700 0.1262 0.6655; neighbours 3 Mo at 2.05–2.08 Å, 1 Pr at 2.37 Å
O ×8 at 0.4599 0.1632 0.0000; neighbours 3 Mo at 2.00–2.03 Å
O ×8 at 0.1237 0.8388 0.0000; neighbours 3 Mo at 2.10 Å, 2 Pr at 2.67 Å
Volume 208.7 Å³ per formula unit, formation energy -2.219 eV/atom